# Average K voltages between lowest structures, 0 K (calculated, from a machine-learned potential)

- Nb4O5F2: step K5Nb16O20F8 to K3Nb8O10F4, K per unit of it 1.25 to 1.5, voltage against K metal 2.49 V, ± 0.4 V
- VOF3: step VOF3 to KVOF3, K per unit of it 0 to 1, voltage against K metal 4.65 V, ± 0.13 V
- VPO4F: step VPO4F to KVPO4F, K per unit of it 0 to 1, voltage against K metal 4.30 V, ± 0.13 V
- FeSO4F: step FeSO4F to KFeSO4F, K per unit of it 0 to 1, voltage against K metal 3.72 V, ± 0.13 V
- SbSO4F3: step SbSO4F3 to K2SbSO4F3, K per unit of it 0 to 2, voltage against K metal 4.53 V, ± 0.13 V
- TiI3: step TiI3 to KTiI3, K per unit of it 0 to 1, voltage against K metal 2.17 V, ± 0.12 V

---

# K2MgNb2C2P2O14 polymorphs (±7 meV/atom)

a) P1, 336.9 Å³ per formula unit, relative energy 28 meV/atom
   K: 8 to 9 O at 2.58–3.37 Å
   Mg: 4 O at 1.92–2.00 Å
   Nb: 6 O at 2.05–2.38 Å
   P: 4 O at 1.50–1.57 Å
   C: 3 O at 1.22–1.36 Å
   O: 0 to 1 C at 1.22–1.36 Å, 0 to 2 K at 2.58–3.37 Å, 0 to 1 Nb at 2.05–2.38 Å, 0 to 1 Mg at 1.92–2.00 Å, 0 to 1 P at 1.50–1.57 Å

b) P1, 324.9 Å³ per formula unit, relative energy 0 meV/atom
   K: 8 to 9 O at 2.44–3.47 Å
   Mg: 5 O at 1.96–2.22 Å
   Nb: 6 to 7 O at 2.04–2.32 Å
   P: 4 O at 1.52–1.56 Å
   C: 3 O at 1.22–1.32 Å
   O: 0 to 1 C at 1.22–1.32 Å, 0 to 1 Mg at 1.96–2.22 Å, 0 to 2 K at 2.44–3.47 Å, 0 to 2 Nb at 2.04–2.32 Å, 0 to 1 P at 1.52–1.56 Å

---

# Relaxed crystal structures (±3 kJ/mol per atom)

KNb2PS10
Space group Pca2_1 (No. 29), 56 atoms in the conventional cell
Cell: a = 12.943 Å, b = 7.479 Å, c = 13.225 Å
K ×4 at 0.8800 0.0057 0.6513; neighbours 10 S at 3.24–3.84 Å
Nb ×4 at 0.8149 0.5733 0.3855; neighbours 8 S at 2.47–2.63 Å, 1 Nb at 2.87 Å
Nb ×4 at 0.0247 0.4500 0.3845; neighbours 8 S at 2.47–2.63 Å, 1 Nb at 2.87 Å
P ×4 at 0.6587 0.9004 0.4642; neighbours 4 S at 1.97–2.08 Å
S ×4 at 0.6673 0.6385 0.5171; neighbours 1 P at 2.08 Å, 2 Nb at 2.63 Å
S ×4 at 0.7922 0.9158 0.3819; neighbours 1 P at 2.04 Å, 1 Nb at 2.58 Å, 2 K at 3.80–3.84 Å
S ×4 at 0.9001 0.3995 0.2463; neighbours 1 S at 2.03 Å, 2 Nb at 2.47–2.51 Å
S ×4 at 0.8916 0.3805 0.5169; neighbours 1 S at 2.04 Å, 2 Nb at 2.47–2.51 Å, 1 K at 3.32 Å
S ×4 at 0.6701 0.5549 0.2547; neighbours 1 S at 2.05 Å, 2 Nb at 2.55 Å, 1 K at 3.70 Å
S ×4 at 0.9487 0.6347 0.5219; neighbours 1 S at 2.04 Å, 2 Nb at 2.49–2.54 Å, 1 K at 3.38 Å
S ×4 at 0.6469 0.0823 0.5717; neighbours 1 P at 1.97 Å, 2 K at 3.25–3.67 Å
S ×4 at 0.6759 0.3382 0.3499; neighbours 1 S at 2.05 Å, 2 Nb at 2.56 Å, 1 K at 3.69 Å
S ×4 at 0.5313 0.8940 0.3719; neighbours 1 P at 2.05 Å, 1 Nb at 2.58 Å, 1 K at 3.24 Å
S ×4 at 0.9456 0.6578 0.2579; neighbours 1 S at 2.03 Å, 2 Nb at 2.47–2.50 Å, 1 K at 3.66 Å
Volume 320.0 Å³ per formula unit, formation energy -1132 kJ/mol

---

KNb2P2S12
Space group Ibca (No. 73), 136 atoms in the conventional cell
Cell: a = 13.036 Å, b = 15.824 Å, c = 15.888 Å
K ×8 at 0.7500 0.8181 0.5000; neighbours 8 S at 3.24–3.91 Å
Nb ×16 at 0.8759 0.5683 0.6811; neighbours 8 S at 2.50–2.60 Å
P ×8 at 0.5000 0.2500 0.1799; neighbours 4 S at 2.04 Å
P ×8 at 0.2500 0.4317 0.5000; neighbours 4 S at 2.03 Å
S ×16 at 0.9937 0.0454 0.7049; neighbours 1 S at 2.03 Å, 2 Nb at 2.50 Å
S ×16 at 0.7547 0.9541 0.7058; neighbours 1 S at 2.02 Å, 2 Nb at 2.50 Å, 1 K at 3.91 Å
S ×16 at 0.8740 0.9970 0.4663; neighbours 1 P at 2.04 Å, 1 Nb at 2.60 Å, 1 K at 3.30 Å
S ×16 at 0.8752 0.7167 0.7494; neighbours 1 P at 2.04 Å, 1 Nb at 2.59 Å
S ×16 at 0.2290 0.1424 0.1030; neighbours 1 P at 2.03 Å, 1 Nb at 2.57 Å, 1 K at 3.24 Å
S ×16 at 0.5196 0.3529 0.6047; neighbours 1 P at 2.04 Å, 1 Nb at 2.56 Å, 1 K at 3.48 Å
Volume 409.7 Å³ per formula unit, formation energy -1228 kJ/mol

---

KNbS2
Space group P6_3/mmc (No. 194), 8 atoms in the conventional cell
Cell: a = 3.435 Å, c = 15.422 Å
K ×2 at 0.0000 0.0000 0.5000; neighbours 6 S at 3.05 Å
Nb ×2 at 0.0000 0.0000 0.2500; neighbours 6 S at 2.51 Å
S ×4 at 0.3333 0.6667 0.3496; neighbours 3 Nb at 2.51 Å, 3 K at 3.05 Å
Volume 78.8 Å³ per formula unit, formation energy -531 kJ/mol

---

K3NbS4
Space group Pnma (No. 62), 32 atoms in the conventional cell
Cell: a = 9.223 Å, b = 10.577 Å, c = 9.347 Å
K ×8 at 0.0573 0.5447 0.7894; neighbours 7 S at 3.18–3.55 Å
K ×4 at 0.6343 0.2500 0.9188; neighbours 7 S at 3.10–3.65 Å
Nb ×4 at 0.2140 0.2500 0.0129; neighbours 4 S at 2.27 Å
S ×8 at 0.6654 0.5726 0.0527; neighbours 1 Nb at 2.27 Å, 5 K at 3.20–3.65 Å
S ×4 at 0.1911 0.2500 0.2547; neighbours 1 Nb at 2.27 Å, 5 K at 3.10–3.19 Å
S ×4 at 0.9884 0.2500 0.9134; neighbours 1 Nb at 2.28 Å, 6 K at 3.27–3.55 Å
Volume 227.9 Å³ per formula unit, formation energy -1069 kJ/mol

---

# Relaxed crystal structures (±4 kJ/mol per atom)

### KNb3Te2O12
Space group Pbcm (No. 57), 72 atoms in the conventional cell
Cell: a = 3.996 Å, b = 14.805 Å, c = 17.378 Å
K ×4 at 0.7334 0.5704 0.7500
Nb ×4 at 0.7291 0.2935 0.7500
Nb ×8 at 0.2729 0.6493 0.5694
Te ×8 at 0.1108 0.4130 0.5974
O ×8 at 0.7791 0.4350 0.5232
O ×8 at 0.2025 0.5302 0.6305
O ×8 at 0.7830 0.3967 0.6733
O ×8 at 0.7875 0.2069 0.6682
O ×4 at 0.2793 0.3008 0.7500
O ×4 at 0.2071 0.7500 0.5000
O ×8 at 0.7197 0.6451 0.5675
Volume 257.0 Å³ per formula unit, formation energy -3958 kJ/mol

---

### KTi3NbO9
Space group Pmn2_1 (No. 31), 28 atoms in the conventional cell
Cell: a = 3.783 Å, b = 6.348 Å, c = 14.838 Å
K ×2 at 0.0000 0.7235 0.2459
Ti ×2 at 0.5000 0.8019 0.4638
Ti ×2 at 0.5000 0.8112 0.0442
Ti ×2 at 0.5000 0.2548 0.1236
Nb ×2 at 0.5000 0.2506 0.3682
O ×2 at 0.5000 0.1545 0.9914
O ×2 at 0.5000 0.1449 0.5095
O ×2 at 0.5000 0.3355 0.2489
O ×2 at 0.5000 0.5550 0.4126
O ×2 at 0.5000 0.5636 0.0923
O ×2 at 0.5000 0.9560 0.3514
O ×2 at 0.5000 0.9687 0.1494
O ×2 at 0.5000 0.7421 0.9026
O ×2 at 0.5000 0.7360 0.5964
Volume 178.2 Å³ per formula unit, formation energy -4165 kJ/mol

---

### KNbUO6
Space group Pnma (No. 62), 72 atoms in the conventional cell
Cell: a = 10.216 Å, b = 7.543 Å, c = 13.362 Å
K ×8 at 0.8573 0.9908 0.0589
U ×4 at 0.3552 0.7500 0.7247
U ×4 at 0.6842 0.7500 0.2998
Nb ×8 at 0.9518 0.5007 0.3922
O ×4 at 0.5858 0.7500 0.4151
O ×8 at 0.0558 0.9674 0.2674
O ×8 at 0.2327 0.5304 0.6567
O ×4 at 0.9561 0.7500 0.8888
O ×4 at 0.7835 0.7500 0.1876
O ×4 at 0.8925 0.7500 0.3864
O ×4 at 0.9837 0.2500 0.3576
O ×4 at 0.2450 0.7500 0.8311
O ×8 at 0.8929 0.0535 0.5283
Volume 128.7 Å³ per formula unit, formation energy -2635 kJ/mol

---

### K3Nb6VO19
Space group C2 (No. 5), 232 atoms in the conventional cell
Cell: a = 15.725 Å, b = 9.104 Å, c = 23.958 Å, β = 90.82 °
K ×4 at 0.6939 0.2841 0.7427
K ×4 at 0.4974 0.9052 0.7421
K ×4 at 0.7907 0.2047 0.4977
K ×4 at 0.7962 0.7970 0.7428
K ×4 at 0.7984 0.2000 0.9999
K ×2 at 0.5000 0.0963 0.0000
K ×2 at 0.5000 0.0825 0.5000
Nb ×4 at 0.6184 0.6227 0.8264
Nb ×4 at 0.8799 0.8804 0.4216
Nb ×4 at 0.3859 0.3841 0.5802
Nb ×4 at 0.1252 0.1196 0.1745
Nb ×4 at 0.5027 0.7523 0.0776
Nb ×4 at 0.5023 0.5026 0.3012
Nb ×4 at 0.6690 0.9981 0.1316
Nb ×4 at 0.6251 0.3731 0.9224
Nb ×4 at 0.6634 0.0003 0.8694
Nb ×4 at 0.4995 0.7283 0.5775
Nb ×4 at 0.8713 0.8717 0.9226
Nb ×4 at 0.4965 0.2578 0.8257
V ×4 at 0.3363 0.0065 0.6179
V ×4 at 0.3328 0.9961 0.3811
O ×4 at 0.0956 0.0868 0.2463
O ×4 at 0.4960 0.7104 0.8385
O ×4 at 0.9091 0.0882 0.5654
O ×4 at 0.7545 0.0754 0.8245
O ×4 at 0.2392 0.9294 0.9212
O ×4 at 0.7568 0.9320 0.5868
O ×4 at 0.8907 0.8940 0.8387
O ×4 at 0.4173 0.8966 0.0790
O ×4 at 0.4121 0.8960 0.9218
O ×4 at 0.3373 0.8243 0.8239
O ×4 at 0.7667 0.9400 0.3961
O ×4 at 0.8976 0.8983 0.0001
O ×4 at 0.6540 0.1739 0.4167
O ×2 at 0.5000 0.7891 0.5000
O ×4 at 0.5020 0.3036 0.0903
O ×4 at 0.1464 0.8664 0.5038
O ×4 at 0.5863 0.0994 0.1753
O ×4 at 0.5062 0.3222 0.2461
O ×4 at 0.6474 0.0239 0.3148
O ×4 at 0.6485 0.1752 0.5943
O ×4 at 0.4031 0.5990 0.0907
O ×4 at 0.2378 0.0760 0.8241
O ×4 at 0.5080 0.6791 0.3406
O ×4 at 0.5930 0.8875 0.4115
O ×4 at 0.1001 0.0973 0.0903
O ×4 at 0.9032 0.9083 0.6580
O ×4 at 0.4138 0.5905 0.4306
O ×4 at 0.5810 0.8908 0.5970
O ×4 at 0.6769 0.9941 0.6871
O ×4 at 0.5834 0.5898 0.7540
O ×4 at 0.6575 0.1730 0.0784
O ×4 at 0.2433 0.9291 0.0786
O ×4 at 0.6540 0.8247 0.8240
O ×4 at 0.5799 0.1011 0.8235
O ×4 at 0.5018 0.3263 0.4338
O ×4 at 0.4182 0.4091 0.3396
O ×4 at 0.3982 0.3948 0.1615
O ×4 at 0.3464 0.1730 0.0784
O ×2 at 0.5000 0.7035 0.0000
Volume 428.7 Å³ per formula unit, formation energy -7687 kJ/mol

---

### KNbV2O8
Space group Pnma (No. 62), 48 atoms in the conventional cell
Cell: a = 14.648 Å, b = 5.589 Å, c = 8.471 Å
K ×4 at 0.3742 0.7500 0.4516
Nb ×4 at 0.1131 0.7500 0.3008
V ×4 at 0.2881 0.7500 0.0052
V ×4 at 0.0328 0.7500 0.7087
O ×8 at 0.1980 0.5088 0.3929
O ×8 at 0.0314 0.5002 0.2227
O ×4 at 0.1816 0.7500 0.1077
O ×4 at 0.0471 0.7500 0.5081
O ×4 at 0.3665 0.7500 0.1374
O ×4 at 0.3700 0.2500 0.2968
Volume 173.4 Å³ per formula unit, formation energy -2933 kJ/mol

---

### KNbW2O9
Space group P1 (No. 1), 39 atoms in the conventional cell
Cell: a = 3.948 Å, b = 12.681 Å, c = 12.794 Å, α = 119.56 °, β = 90.20 °, γ = 90.06 °
K ×1 at 0.9752 0.8732 0.7167
K ×1 at 0.9528 0.2056 0.3863
K ×1 at 0.7536 0.5005 0.0035
Nb ×1 at 0.3906 0.6675 0.3311
Nb ×1 at 0.4069 0.3332 0.6662
Nb ×1 at 0.4129 0.1732 0.8409
W ×1 at 0.5277 0.0034 0.5080
W ×1 at 0.5301 0.5073 0.5085
W ×1 at 0.5373 0.0023 0.0006
W ×1 at 0.3879 0.8379 0.1740
W ×1 at 0.3939 0.3367 0.1751
W ×1 at 0.3948 0.6709 0.8406
O ×1 at 0.9609 0.1554 0.8278
O ×1 at 0.9449 0.8336 0.1639
O ×1 at 0.9515 0.3259 0.1692
O ×1 at 0.9523 0.6689 0.8305
O ×1 at 0.4740 0.0355 0.6599
O ×1 at 0.4515 0.9541 0.3276
O ×1 at 0.4640 0.3739 0.3308
O ×1 at 0.4705 0.6240 0.6637
O ×1 at 0.9807 0.9949 0.9967
O ×1 at 0.4513 0.8354 0.4468
O ×1 at 0.4596 0.1589 0.5322
O ×1 at 0.4610 0.3761 0.5335
O ×1 at 0.4545 0.6136 0.4479
O ×1 at 0.4542 0.7057 0.1958
O ×1 at 0.4677 0.2937 0.7922
O ×1 at 0.4669 0.5046 0.7839
O ×1 at 0.4505 0.4896 0.2001
O ×1 at 0.4658 0.2843 0.0050
O ×1 at 0.4504 0.7073 0.9950
O ×1 at 0.9412 0.6603 0.3208
O ×1 at 0.9551 0.3278 0.6548
O ×1 at 0.4711 0.0324 0.8743
O ×1 at 0.4648 0.9436 0.1100
O ×1 at 0.4729 0.1595 0.1192
O ×1 at 0.4689 0.8293 0.8714
O ×1 at 0.9708 0.9994 0.4962
O ×1 at 0.9733 0.5005 0.4994
Volume 185.7 Å³ per formula unit, formation energy -3053 kJ/mol

---

### KNbWO7
Space group Ima2 (No. 46), 40 atoms in the conventional cell
Cell: a = 7.344 Å, b = 10.381 Å, c = 7.446 Å
K ×4 at 0.2500 0.7810 0.7196
Nb ×4 at 0.0000 0.0000 0.0423
W ×4 at 0.2500 0.2262 0.7399
O ×4 at 0.2500 0.9578 0.4398
O ×4 at 0.7500 0.4371 0.5100
O ×4 at 0.7500 0.8118 0.5049
O ×8 at 0.4340 0.1331 0.1980
O ×8 at 0.0686 0.1246 0.8237
Volume 141.9 Å³ per formula unit, formation energy -1942 kJ/mol

---

### K2YNb5O15
Space group P1 (No. 1), 23 atoms in the conventional cell
Cell: a = 3.925 Å, b = 9.179 Å, c = 9.186 Å, α = 112.12 °, β = 90.05 °, γ = 90.11 °
K ×1 at 0.9929 0.3073 0.7054
K ×1 at 0.9859 0.7119 0.3050
Y ×1 at 0.0020 0.9815 0.0153
Nb ×1 at 0.4795 0.3097 0.0648
Nb ×1 at 0.5068 0.0670 0.3326
Nb ×1 at 0.5040 0.6709 0.9406
Nb ×1 at 0.4751 0.9498 0.6968
Nb ×1 at 0.4571 0.5151 0.5028
O ×1 at 0.5078 0.1267 0.1258
O ×1 at 0.5115 0.1672 0.8273
O ×1 at 0.5068 0.2757 0.4570
O ×1 at 0.5074 0.8456 0.1466
O ×1 at 0.5061 0.8725 0.8693
O ×1 at 0.0067 0.2729 0.0421
O ×1 at 0.0060 0.7080 0.9441
O ×1 at 0.5054 0.5404 0.7221
O ×1 at 0.0071 0.0473 0.2865
O ×1 at 0.5095 0.4980 0.9992
O ×1 at 0.5062 0.4580 0.2682
O ×1 at 0.0039 0.9514 0.7210
O ×1 at 0.9982 0.4998 0.4938
O ×1 at 0.5063 0.7295 0.5374
O ×1 at 0.5078 0.9942 0.4964
Volume 306.6 Å³ per formula unit, formation energy -6573 kJ/mol